# Relaxed crystal structures (computed, from a machine-learned potential, ±0.7 kcal/mol per atom)

### Li2VC2O6
Space group P2_1/c (No. 14), 22 atoms in the conventional cell
Cell: a = 5.125 Å, b = 7.408 Å, c = 7.952 Å, β = 110.88 °
Li ×4 at 0.0646 0.6502 0.1541; neighbours 4 O at 1.92–2.13 Å
V ×2 at 0.5000 0.5000 0.0000; neighbours 6 O at 2.07–2.19 Å
C ×4 at 0.6308 0.7963 0.2848; neighbours 3 O at 1.27–1.30 Å
O ×4 at 0.3838 0.7930 0.2899; neighbours 1 C at 1.28 Å, 1 Li at 1.92 Å, 1 V at 2.19 Å
O ×4 at 0.7999 0.9152 0.3868; neighbours 1 C at 1.30 Å, 2 Li at 1.94–2.13 Å, 1 V at 2.13 Å
O ×4 at 0.7151 0.6908 0.1897; neighbours 1 C at 1.27 Å, 1 Li at 1.93 Å, 1 V at 2.07 Å
Volume 141.0 Å³ per formula unit, formation energy -491 kcal/mol

### Li3V2C4O12
Space group C2 (No. 5), 42 atoms in the conventional cell
Cell: a = 8.702 Å, b = 8.908 Å, c = 5.958 Å, β = 110.81 °
Li ×2 at 0.5000 0.1757 0.5000; neighbours 4 O at 1.86–2.26 Å
Li ×4 at 0.4089 0.9137 0.1876; neighbours 5 O at 1.94–2.37 Å
V ×2 at 0.5000 0.3111 0.0000; neighbours 6 O at 2.08–2.14 Å
V ×2 at 0.5000 0.6741 0.5000; neighbours 6 O at 1.97–2.13 Å
C ×4 at 0.2214 0.9032 0.4819; neighbours 3 O at 1.27–1.30 Å
C ×4 at 0.2178 0.1001 0.9834; neighbours 3 O at 1.26–1.30 Å
O ×4 at 0.3857 0.6970 0.1503; neighbours 1 C at 1.30 Å, 1 Li at 1.94 Å, 1 V at 1.97 Å
O ×4 at 0.1787 0.9655 0.0002; neighbours 1 C at 1.26 Å, 1 Li at 1.97 Å, 1 V at 2.08 Å
O ×4 at 0.3766 0.8676 0.5595; neighbours 1 C at 1.30 Å, 2 Li at 1.98–2.37 Å, 1 V at 2.13 Å
O ×4 at 0.1841 0.0379 0.5108; neighbours 1 C at 1.27 Å, 1 V at 1.99 Å
O ×4 at 0.3671 0.1388 0.1021; neighbours 1 C at 1.29 Å, 2 Li at 2.07–2.26 Å, 1 V at 2.14 Å
O ×4 at 0.3845 0.3055 0.6268; neighbours 1 C at 1.27 Å, 1 Li at 1.86 Å, 1 V at 2.09 Å
Volume 215.9 Å³ per formula unit, formation energy -927 kcal/mol